T2S3 in I-42d (No. 122): T = La, Ce, Pr, Nd, Sm, Gd, Tb, Dy, Ho, Er, Tm and Lu (calculated, from a machine-learned potential, ±0.03 eV per atom)

- La2S3: a 8.692 Å, c 25.979 Å, T–S distance 2.87 Å, formation energy from the elements -12.37 eV per formula unit
- Ce2S3: a 8.575 Å, c 25.661 Å, T–S distance 2.83 Å, formation energy from the elements -12.22 eV per formula unit
- Pr2S3: a 8.518 Å, c 25.475 Å, T–S distance 2.81 Å, formation energy from the elements -12.03 eV per formula unit
- Nd2S3: a 8.467 Å, c 25.334 Å, T–S distance 2.79 Å, formation energy from the elements -12.01 eV per formula unit
- Sm2S3: a 8.392 Å, c 25.106 Å, T–S distance 2.76 Å, formation energy from the elements -11.83 eV per formula unit
- Gd2S3: a 8.317 Å, c 24.911 Å, T–S distance 2.74 Å, formation energy from the elements -11.85 eV per formula unit
- Tb2S3: a 8.275 Å, c 24.784 Å, T–S distance 2.72 Å, formation energy from the elements -11.84 eV per formula unit
- Dy2S3: a 8.266 Å, c 24.718 Å, T–S distance 2.70 Å, formation energy from the elements -11.81 eV per formula unit
- Ho2S3: a 8.232 Å, c 24.616 Å, T–S distance 2.69 Å, formation energy from the elements -11.79 eV per formula unit
- Er2S3: a 8.208 Å, c 24.539 Å, T–S distance 2.68 Å, formation energy from the elements -11.79 eV per formula unit
- Tm2S3: a 8.188 Å, c 24.478 Å, T–S distance 2.66 Å, formation energy from the elements -11.58 eV per formula unit
- Lu2S3: a 8.128 Å, c 24.318 Å, T–S distance 2.64 Å, formation energy from the elements -11.45 eV per formula unit

---

L2S3 in R-3c (No. 167): L = Pm, Ho, Tm and Lu (±0.7 kcal/mol per atom)

compound: Pm2S3, Ho2S3, Tm2S3, Lu2S3
a (Å): 7.073, 6.851, 6.786, 6.705
c (Å): 18.563, 18.198, 18.116, 18.102
L–S distance (Å): 2.76, 2.68, 2.66, 2.64
formation energy (kcal/mol): -272, -273, -272, -270